Relaxed crystal structures (computed, machine-learned potential, ±5 kJ/mol per atom)

TiH12N3F7
Space group P1 (No. 1), 23 atoms in the conventional cell
Cell: a = 5.219 Å, b = 6.706 Å, c = 7.435 Å, α = 76.45 °, β = 73.92 °, γ = 82.32 °
Ti ×1 at 0.0470 0.4647 0.8962; neighbours 1 N at 1.69 Å, 3 F at 1.88–1.94 Å
H ×1 at 0.0041 0.6378 0.4422
H ×1 at 0.5995 0.7009 0.1350; neighbours 1 F at 0.95 Å
H ×1 at 0.2175 0.9172 0.0701; neighbours 1 H at 0.74 Å
H ×1 at 0.4731 0.3174 0.1806; neighbours 1 N at 1.04 Å
H ×1 at 0.8992 0.2517 0.3646; neighbours 1 N at 1.03 Å
H ×1 at 0.5847 0.1769 0.4684; neighbours 1 N at 1.03 Å
H ×1 at 0.6361 0.4282 0.3854; neighbours 1 N at 1.03 Å
H ×1 at 0.4241 0.6800 0.6247; neighbours 1 N at 1.01 Å
H ×1 at 0.6960 0.8590 0.7715; neighbours 1 F at 0.95 Å
H ×1 at 0.2202 0.9231 0.9685; neighbours 1 H at 0.74 Å
H ×1 at 0.0874 0.2073 0.6179; neighbours 1 F at 0.97 Å
H ×1 at 0.8879 0.6946 0.4085
N ×1 at 0.6728 0.2796 0.1784; neighbours 1 H at 1.04 Å, 1 F at 1.40 Å, 1 N at 1.43 Å
N ×1 at 0.7003 0.2814 0.3644; neighbours 3 H at 1.03 Å, 1 N at 1.43 Å
N ×1 at 0.2936 0.5826 0.7202; neighbours 1 H at 1.01 Å, 1 Ti at 1.69 Å
F ×1 at 0.9499 0.2633 0.7920; neighbours 1 Ti at 1.89 Å
F ×1 at 0.6414 0.9518 0.6697; neighbours 1 H at 0.95 Å
F ×1 at 0.5111 0.6769 0.2677; neighbours 1 H at 0.95 Å
F ×1 at 0.1774 0.1809 0.4914; neighbours 1 H at 0.97 Å
F ×1 at 0.7729 0.6865 0.9350; neighbours 1 Ti at 1.94 Å
F ×1 at 0.1844 0.3752 0.1122; neighbours 1 Ti at 1.88 Å
F ×1 at 0.7021 0.0703 0.1757; neighbours 1 N at 1.40 Å
Volume 242.4 Å³ per formula unit, formation energy -2321 kJ/mol

RbMg14Sn
Space group P-6m2 (No. 187), 16 atoms in the conventional cell
Cell: a = 6.557 Å, c = 10.642 Å
Rb ×1 at 0.6667 0.3333 0.5000; neighbours 12 Mg at 3.28–3.45 Å
Mg ×3 at 0.6557 0.8278 0.0000; neighbours 10 Mg at 3.12–3.39 Å, 2 Sn at 3.28 Å
Mg ×3 at 0.6768 0.8384 0.5000; neighbours 10 Mg at 3.18–3.39 Å, 2 Rb at 3.28 Å
Mg ×6 at 0.8382 0.1618 0.2326; neighbours 10 Mg at 3.12–3.39 Å, 1 Sn at 3.15 Å, 1 Rb at 3.45 Å
Mg ×2 at 0.3333 0.6667 0.2577; neighbours 12 Mg at 3.23–3.30 Å
Sn ×1 at 0.6667 0.3333 0.0000; neighbours 12 Mg at 3.15–3.28 Å
Volume 396.2 Å³ per formula unit, formation energy 169 kJ/mol
Same arrangement of atoms: BaMg14Cr, CaMg14Zr, Mg14WGa, Mg14TiCu